# Crystal structures (calculated, machine-learned potential, ±0.03 eV per atom)

LiNiPO4F
Space group P1 (No. 1), 16 atoms in the conventional cell
Cell: a = 5.619 Å, b = 5.869 Å, c = 6.523 Å, α = 88.00 °, β = 76.89 °, γ = 65.08 °
Li ×1; neighbours 1 F at 1.79 Å, 2 O at 1.98–2.11 Å
Li ×1; neighbours 1 F at 1.81 Å, 3 O at 1.88–2.03 Å
Ni ×1; neighbours 2 O at 1.73–1.96 Å
Ni ×1; neighbours 1 F at 1.92 Å, 4 O at 1.96–2.14 Å
P ×1; neighbours 4 O at 1.51–1.64 Å
P ×1; neighbours 3 O at 1.47–1.58 Å
O ×1; neighbours 1 F at 1.45 Å
O ×1; neighbours 1 P at 1.50 Å, 1 Li at 2.11 Å, 1 Ni at 2.14 Å
O ×1; neighbours 1 P at 1.51 Å, 1 Ni at 2.05 Å
O ×1; neighbours 2 P at 1.58–1.64 Å
O ×1; neighbours 2 Ni at 1.73–1.96 Å, 1 Li at 2.03 Å
O ×1; neighbours 1 P at 1.51 Å, 1 Li at 1.88 Å, 1 Ni at 2.01 Å
O ×1; neighbours 1 P at 1.47 Å, 1 Li at 1.98 Å
O ×1; neighbours 1 P at 1.52 Å, 1 Ni at 1.96 Å, 1 Li at 1.97 Å
F ×1; neighbours 1 O at 1.45 Å
F ×1; neighbours 2 Li at 1.79–1.81 Å, 1 Ni at 1.92 Å
Volume 94.8 Å³ per formula unit, formation energy -14.01 eV per formula unit

---

Sm3Te4
Space group I-43d (No. 220), 28 atoms in the conventional cell
Cell: a = 9.399 Å
Sm ×12; neighbours 8 Te at 3.16–3.35 Å, 8 Sm at 4.40 Å
Te ×16; neighbours 6 Sm at 3.16–3.35 Å
Volume 207.6 Å³ per formula unit, formation energy -12.38 eV per formula unit
Same arrangement of atoms: Th3Sb4, Pa3Sb4, La3Te4, U3Sb4

---

Ca4Al3CrBSiO14
Space group P1 (No. 1), 24 atoms in the conventional cell
Cell: a = 4.980 Å, b = 7.585 Å, c = 7.618 Å, α = 90.66 °, β = 91.21 °, γ = 90.09 °
Ca ×1; neighbours 8 O at 2.37–2.70 Å
Ca ×1; neighbours 8 O at 2.39–2.97 Å
Ca ×1; neighbours 7 O at 2.35–2.68 Å
Ca ×1; neighbours 8 O at 2.37–2.87 Å
Al ×1; neighbours 4 O at 1.73–1.78 Å
Al ×1; neighbours 4 O at 1.73–1.78 Å
Al ×1; neighbours 4 O at 1.70–1.75 Å
Cr ×1; neighbours 4 O at 1.69–1.81 Å
Si ×1; neighbours 4 O at 1.59–1.64 Å
B ×1; neighbours 4 O at 1.42–1.56 Å
O ×1; neighbours 1 B at 1.56 Å, 1 Cr at 1.78 Å, 2 Ca at 2.37 Å
O ×1; neighbours 1 Si at 1.62 Å, 1 Al at 1.75 Å, 2 Ca at 2.38–2.43 Å
O ×1; neighbours 1 Si at 1.63 Å, 1 Al at 1.76 Å, 2 Ca at 2.44–2.97 Å
O ×1; neighbours 1 B at 1.51 Å, 1 Al at 1.75 Å, 2 Ca at 2.39–2.52 Å
O ×1; neighbours 2 Al at 1.73–1.75 Å, 2 Ca at 2.35–2.59 Å
O ×1; neighbours 1 Al at 1.78 Å, 1 Cr at 1.79 Å, 1 Ca at 2.38 Å
O ×1; neighbours 1 Al at 1.78 Å, 1 Cr at 1.81 Å, 2 Ca at 2.43–2.70 Å
O ×1; neighbours 2 Al at 1.73 Å, 2 Ca at 2.49–2.65 Å
O ×1; neighbours 1 B at 1.50 Å, 1 Al at 1.75 Å, 2 Ca at 2.39–2.68 Å
O ×1; neighbours 1 Si at 1.64 Å, 1 Al at 1.76 Å, 2 Ca at 2.37–2.87 Å
O ×1; neighbours 1 Si at 1.59 Å, 3 Ca at 2.41–2.72 Å
O ×1; neighbours 1 B at 1.42 Å, 3 Ca at 2.41–2.70 Å
O ×1; neighbours 1 Al at 1.70 Å, 3 Ca at 2.35–2.47 Å
O ×1; neighbours 1 Cr at 1.69 Å, 3 Ca at 2.51–2.59 Å
Volume 287.7 Å³ per formula unit, formation energy -77.15 eV per formula unit

---

LiMnVO4
Space group Imma (No. 74), 28 atoms in the conventional cell
Cell: a = 5.706 Å, b = 5.797 Å, c = 8.346 Å
Li ×4; neighbours 4 O at 1.94–1.98 Å
Mn ×4; neighbours 6 O at 1.92 Å
V ×4; neighbours 6 O at 1.96–2.03 Å
O ×8; neighbours 1 Mn at 1.92 Å, 1 Li at 1.94 Å, 2 V at 1.96 Å
O ×8; neighbours 2 Mn at 1.92 Å, 1 Li at 1.98 Å, 1 V at 2.03 Å
Volume 69.0 Å³ per formula unit, formation energy -16.15 eV per formula unit

---

KAsO2
Space group Pbcm (No. 57), 16 atoms in the conventional cell
Cell: a = 7.071 Å, b = 7.386 Å, c = 5.348 Å
K ×4; neighbours 8 O at 2.62–3.17 Å
As ×4; neighbours 3 O at 1.68–1.83 Å
O ×4; neighbours 2 As at 1.83 Å, 4 K at 2.97–3.17 Å
O ×4; neighbours 1 As at 1.68 Å, 4 K at 2.62–2.75 Å
Volume 69.8 Å³ per formula unit, formation energy -7.02 eV per formula unit

---

Nd2Ir2O7
Space group Fd-3m (No. 227), 88 atoms in the conventional cell
Cell: a = 10.310 Å
Nd ×16; neighbours 8 O at 2.23–2.51 Å
Ir ×16; neighbours 6 O at 2.01 Å
O ×48; neighbours 2 Ir at 2.01 Å, 2 Nd at 2.51 Å
O ×8; neighbours 4 Nd at 2.23 Å
Volume 137.0 Å³ per formula unit, formation energy -24.53 eV per formula unit
Same arrangement of atoms: Dy2Ge2O7, Sm2Hf2O7, Tm2Mn2O7, Nd2Sn2O7

---

Ag2WO4
Space group Pnnm (No. 58), 56 atoms in the conventional cell
Cell: a = 5.876 Å, b = 10.844 Å, c = 11.995 Å
Ag ×8; neighbours 5 O at 2.31–2.70 Å
Ag ×2; neighbours 6 O at 2.25–2.67 Å
Ag ×4; neighbours 4 O at 2.28–2.33 Å
Ag ×2; neighbours 2 O at 2.10 Å
W ×4; neighbours 6 O at 1.80–2.11 Å
W ×4; neighbours 6 O at 1.78–2.18 Å
O ×8; neighbours 2 W at 1.90–2.11 Å, 2 Ag at 2.31–2.67 Å
O ×8; neighbours 1 W at 1.78 Å, 3 Ag at 2.28–2.57 Å
O ×4; neighbours 1 W at 1.80 Å, 1 Ag at 2.10 Å
O ×4; neighbours 3 W at 2.08–2.18 Å, 1 Ag at 2.25 Å
O ×8; neighbours 1 W at 1.80 Å, 3 Ag at 2.31–2.70 Å
Volume 95.5 Å³ per formula unit, formation energy -9.59 eV per formula unit

---

Cu5Sn2Te7
Space group C2 (No. 5), 28 atoms in the conventional cell
Cell: a = 13.515 Å, b = 6.029 Å, c = 9.529 Å, β = 98.18 °
Cu ×2; neighbours 4 Te at 2.56 Å
Cu ×4; neighbours 4 Te at 2.54–2.57 Å
Cu ×4; neighbours 4 Te at 2.55 Å
Sn ×4; neighbours 4 Te at 2.75–2.82 Å
Te ×2; neighbours 2 Cu at 2.57 Å, 2 Sn at 2.82 Å
Te ×4; neighbours 3 Cu at 2.55 Å, 1 Sn at 2.75 Å
Te ×4; neighbours 3 Cu at 2.54–2.56 Å, 1 Sn at 2.75 Å
Te ×4; neighbours 3 Cu at 2.55 Å, 1 Sn at 2.75 Å
Volume 384.3 Å³ per formula unit, formation energy -2.90 eV per formula unit